Crystal structures (calculated, machine-learned potential, ±0.05 eV per atom)

NdAlSi2
Space group P-3m1 (No. 164), 8 atoms in the conventional cell
Cell: a = 4.117 Å, c = 11.042 Å
Nd ×2 at 0.0000 0.0000 0.6807; neighbours 9 Si at 3.04–3.16 Å, 3 Al at 3.52 Å, 7 Nd at 3.99–4.12 Å
Al ×2 at 0.3333 0.6667 0.0845; neighbours 4 Si at 2.48–2.56 Å, 3 Al at 3.02 Å, 3 Nd at 3.52 Å
Si ×2 at 0.3333 0.6667 0.4925; neighbours 3 Si at 2.38 Å, 6 Nd at 3.05–3.16 Å
Si ×2 at 0.3333 0.6667 0.8525; neighbours 4 Al at 2.48–2.56 Å, 3 Nd at 3.04 Å
Volume 81.0 Å³ per formula unit, formation energy −2.17 eV per formula unit

---

HoAu2Sn
Space group Fm-3m (No. 225), 16 atoms in the conventional cell
Cell: a = 6.891 Å
Ho ×4 at 0.0000 0.5000 0.0000; neighbours 8 Au at 2.98 Å, 6 Sn at 3.45 Å
Sn ×4 at 0.5000 0.0000 0.5000; neighbours 8 Au at 2.98 Å, 6 Ho at 3.45 Å
Au ×8 at 0.2500 0.7500 0.7500; neighbours 4 Sn at 2.98 Å, 4 Ho at 2.98 Å
Volume 81.8 Å³ per formula unit, formation energy −2.73 eV per formula unit